Relaxed crystal structures (computed, from a machine-learned potential, ±5 kJ/mol per atom)

### Hf2V3Ru
Space group P6_3/mmc (No. 194), 12 atoms in the conventional cell
Cell: a = 5.221 Å, c = 8.235 Å
Hf ×4 at 0.6667 0.3333 0.9392
V ×6 at 0.1699 0.3398 0.7500
Ru ×2 at 0.0000 0.0000 0.0000
Volume 97.2 Å³ per formula unit, formation energy -179 kJ/mol

### RhC2IO2
Space group P2_1/c (No. 14), 48 atoms in the conventional cell
Cell: a = 9.290 Å, b = 9.485 Å, c = 13.805 Å, β = 125.96 °
Rh ×4 at 0.2911 0.7891 0.1877
Rh ×4 at 0.2757 0.4412 0.1316
C ×4 at 0.7782 0.6466 0.0063
C ×4 at 0.8567 0.6936 0.8549
C ×4 at 0.2244 0.9341 0.0789
C ×4 at 0.8268 0.3786 0.2577
I ×4 at 0.6485 0.0715 0.1714
I ×4 at 0.4458 0.6465 0.1049
O ×4 at 0.8251 0.5235 0.4888
O ×4 at 0.9392 0.7225 0.3491
O ×4 at 0.8106 0.7974 0.5899
O ×4 at 0.0999 0.5667 0.7749
Volume 123.1 Å³ per formula unit, formation energy -357 kJ/mol

### Fe4O7F
Space group C2/m (No. 12), 48 atoms in the conventional cell
Cell: a = 6.533 Å, b = 6.372 Å, c = 11.436 Å, β = 90.49 °
Fe ×4 at 0.9938 0.0000 0.3799
Fe ×4 at 0.0063 0.0000 0.8804
Fe ×2 at 0.5000 0.0000 0.5000
Fe ×2 at 0.5000 0.0000 0.0000
Fe ×4 at 0.5241 0.0000 0.2504
O ×4 at 0.8099 0.0000 0.5021
O ×4 at 0.7964 0.0000 0.9978
O ×4 at 0.8208 0.0000 0.2560
O ×8 at 0.5062 0.1895 0.3758
O ×8 at 0.4935 0.1886 0.8734
F ×4 at 0.7982 0.0000 0.7459
Volume 119.0 Å³ per formula unit, formation energy -1675 kJ/mol

### Rb5NO5
Space group Cm (No. 8), 22 atoms in the conventional cell
Cell: a = 8.928 Å, b = 4.366 Å, c = 13.364 Å, β = 103.43 °
Rb ×2 at 0.4172 0.5000 0.8178
Rb ×2 at 0.6494 0.0000 0.9656
Rb ×2 at 0.8934 0.5000 0.1230
Rb ×2 at 0.1662 0.0000 0.6643
Rb ×2 at 0.1581 0.0000 0.2855
N ×2 at 0.0389 0.5000 0.4966
O ×2 at 0.4162 0.0000 0.5420
O ×2 at 0.9958 0.5000 0.4044
O ×2 at 0.4700 0.0000 0.6514
O ×2 at 0.2282 0.5000 0.1752
O ×2 at 0.2674 0.0000 0.8743
Volume 253.3 Å³ per formula unit, formation energy -877 kJ/mol

### YbTaRu2
Space group Fm-3m (No. 225), 16 atoms in the conventional cell
Cell: a = 6.428 Å
Yb ×4 at 0.0000 0.5000 0.5000
Ta ×4 at 0.0000 0.5000 0.0000
Ru ×8 at 0.2500 0.2500 0.7500
Volume 66.4 Å³ per formula unit, formation energy -116 kJ/mol

### BaMgAl3H2P2O14
Space group Cm (No. 8), 46 atoms in the conventional cell
Cell: a = 12.682 Å, b = 6.556 Å, c = 7.496 Å, β = 123.74 °
Ba ×2 at 0.0510 0.0000 0.0247
Mg ×2 at 0.7593 0.0000 0.8481
Al ×2 at 0.5083 0.5000 0.4877
Al ×4 at 0.7524 0.2565 0.5080
P ×2 at 0.2142 0.5000 0.1346
P ×2 at 0.7892 0.5000 0.8972
H ×2 at 0.6061 0.0000 0.4474
H ×2 at 0.3418 0.0000 0.3824
O ×2 at 0.6263 0.0000 0.8925
O ×2 at 0.3577 0.0000 0.1340
O ×2 at 0.3520 0.5000 0.1867
O ×2 at 0.6442 0.5000 0.7848
O ×4 at 0.1930 0.3102 0.2269
O ×4 at 0.8198 0.3015 0.8101
O ×2 at 0.6979 0.0000 0.5454
O ×2 at 0.3133 0.0000 0.4795
O ×4 at 0.5901 0.3377 0.4102
O ×4 at 0.4108 0.3839 0.5917
Volume 259.1 Å³ per formula unit, formation energy -5655 kJ/mol

### Nb12O29
Space group P-1 (No. 2), 41 atoms in the conventional cell
Cell: a = 3.827 Å, b = 10.519 Å, c = 15.127 Å, α = 104.62 °, β = 97.14 °, γ = 100.48 °
Nb ×2 at 0.5318 0.4650 0.5999
Nb ×2 at 0.8992 0.2020 0.5977
Nb ×2 at 0.7141 0.8340 0.5962
Nb ×2 at 0.7195 0.5797 0.8704
Nb ×2 at 0.0852 0.3142 0.8672
Nb ×2 at 0.9435 0.9462 0.8689
O ×1 at 0.0000 0.0000 0.0000
O ×2 at 0.4054 0.2406 0.5710
O ×2 at 0.1898 0.8237 0.5572
O ×2 at 0.9989 0.4128 0.5862
O ×2 at 0.7999 0.0202 0.5812
O ×2 at 0.5910 0.6227 0.5606
O ×2 at 0.6202 0.5213 0.7226
O ×2 at 0.9909 0.2643 0.7208
O ×2 at 0.7945 0.8718 0.7175
O ×2 at 0.8015 0.7523 0.8659
O ×2 at 0.6049 0.3600 0.8580
O ×2 at 0.3997 0.9415 0.8520
O ×2 at 0.1896 0.5271 0.8604
O ×2 at 0.9911 0.1366 0.8599
O ×2 at 0.8114 0.6212 0.0016
Volume 570.0 Å³ per formula unit, formation energy -11126 kJ/mol

### TiRhGe
Space group Cm (No. 8), 36 atoms in the conventional cell
Cell: a = 13.070 Å, b = 7.145 Å, c = 6.602 Å, β = 120.33 °
Ti ×2 at 0.9769 0.5000 0.7439
Ti ×2 at 0.0253 0.5000 0.2908
Ti ×2 at 0.2474 0.5000 0.1662
Ti ×2 at 0.7519 0.5000 0.1639
Ti ×2 at 0.0551 0.0000 0.3551
Ti ×2 at 0.9424 0.0000 0.7365
Ge ×2 at 0.7887 0.5000 0.8002
Ge ×2 at 0.2159 0.5000 0.7085
Ge ×4 at 0.0817 0.2421 0.0780
Ge ×4 at 0.9171 0.7548 0.4135
Rh ×4 at 0.7501 0.7344 0.4920
Rh ×4 at 0.8754 0.2046 0.0039
Rh ×4 at 0.1237 0.7905 0.7503
Volume 44.3 Å³ per formula unit, formation energy -241 kJ/mol